## Relaxed crystal structure (calculated, machine-learned potential, ±5 kJ/mol per atom)

Mg6MoFe
Space group Amm2 (No. 38), 16 atoms in the conventional cell
Cell: a = 4.739 Å, b = 5.901 Å, c = 10.763 Å
Mg ×4 at 0.0000 0.2619 0.0817
Mg ×2 at 0.0000 0.0000 0.3275
Mg ×4 at 0.5000 0.7426 0.4219
Mg ×2 at 0.5000 0.0000 0.1699
Fe ×2 at 0.0000 0.5000 0.3073
Mo ×2 at 0.5000 0.5000 0.1882
Volume 150.5 Å³ per formula unit, formation energy 217 kJ/mol